## Crystal structure (computed, machine-learned potential, ±0.03 eV per atom)

MnCr2O4
Space group Fd-3m (No. 227), 56 atoms in the conventional cell, origin choice 2
Cell: a = 8.418 Å
Mn ×8 at 0.6250 0.6250 0.1250
Cr ×16 at 0.2500 0.0000 0.7500
O ×32 at 0.5139 0.7361 0.5139
Volume 74.6 Å³ per formula unit, formation energy -16.39 eV per formula unit
Same arrangement of atoms: MgY2S4, Co2HgO4, CuV2S4, ZnNi2S4

* * *

## Li2MnCr3O8 polymorphs (±2 kcal/mol)

1) R32, 135.9 Å³ per formula unit, energy above the lowest 0.5 kcal/mol
   Li: 4 O at 1.92–1.96 Å
   Mn: 6 O at 1.89–1.93 Å
   Cr: 6 O at 1.88–1.99 Å
   O: 0 to 1 Mn at 1.89–1.93 Å, 1 Li at 1.92–1.96 Å, 2 to 3 Cr at 1.88–1.99 Å
2) C2/m, 137.3 Å³ per formula unit, energy above the lowest 20.2 kcal/mol
   Li: 6 O at 2.13 Å
   Mn: 6 O at 1.89 Å
   Cr: 6 O at 1.90–1.99 Å
   O: 0 to 1 Mn at 1.89 Å, 2 to 3 Cr at 1.90–1.99 Å, 1 to 2 Li at 2.13 Å
3) P-1, 137.4 Å³ per formula unit, energy above the lowest 29.1 kcal/mol
   Li: 6 O at 2.10–2.23 Å
   Mn: 6 O at 1.92 Å
   Cr: 6 O at 1.87–1.99 Å
   O: 2 to 3 Cr at 1.87–1.99 Å, 1 to 2 Li at 2.10–2.23 Å, 0 to 1 Mn at 1.92 Å
4) P6_3mc, 130.5 Å³ per formula unit, energy above the lowest 15.5 kcal/mol
   Li: 4 O at 1.73–1.92 Å
   Mn: 6 O at 1.94 Å
   Cr: 6 O at 1.91–1.99 Å
   O: 1 Li at 1.73–1.92 Å, 0 to 1 Mn at 1.94 Å, 2 to 3 Cr at 1.91–1.99 Å
5) P4_32_12, 136.0 Å³ per formula unit, energy above the lowest 0.0 kcal/mol
   Li: 4 O at 1.93–1.97 Å
   Mn: 6 O at 1.90 Å
   Cr: 6 O at 1.87–1.99 Å
   O: 0 to 1 Mn at 1.90 Å, 2 to 3 Cr at 1.87–1.99 Å, 1 Li at 1.93–1.97 Å
6) R3m, 138.8 Å³ per formula unit, energy above the lowest 35.1 kcal/mol
   Li: 4 to 6 O at 1.96–2.11 Å
   Mn: 4 O at 1.95–2.00 Å
   Cr: 6 O at 1.86–1.99 Å
   O: 2 to 3 Cr at 1.86–1.99 Å, 0 to 2 Li at 1.96–2.11 Å, 0 to 1 Mn at 1.95–2.00 Å